## Relaxed crystal structure (calculated, ±5 kJ/mol per atom)

Ho4NiSn8
Space group Pmm2 (No. 25), 13 atoms in the conventional cell
Cell: a = 4.314 Å, b = 4.342 Å, c = 16.586 Å
Ho ×1 at 0.0000 0.0000 0.0967; neighbours 10 Sn at 3.14–3.48 Å, 1 Ni at 3.58 Å, 6 Ho at 3.93–4.34 Å
Ho ×1 at 0.0000 0.5000 0.6063; neighbours 10 Sn at 3.10–3.27 Å, 6 Ho at 4.13–4.34 Å
Ho ×1 at 0.5000 0.5000 0.3941; neighbours 10 Sn at 3.25–3.70 Å, 4 Ni at 3.35 Å, 6 Ho at 4.13–4.34 Å
Ho ×1 at 0.5000 0.0000 0.8985; neighbours 10 Sn at 3.11–3.37 Å, 6 Ho at 3.93–4.34 Å
Ni ×1 at 0.0000 0.0000 0.3125; neighbours 5 Sn at 2.43–2.52 Å, 5 Ho at 3.35–3.58 Å
Sn ×1 at 0.0000 0.0000 0.4593; neighbours 1 Ni at 2.43 Å, 2 Sn at 2.89 Å, 6 Ho at 3.25–3.26 Å
Sn ×1 at 0.0000 0.5000 0.9330; neighbours 2 Sn at 2.95 Å, 6 Ho at 3.11–3.48 Å
Sn ×1 at 0.5000 0.5000 0.0542; neighbours 2 Sn at 2.95 Å, 6 Ho at 3.14–3.37 Å
Sn ×1 at 0.5000 0.0000 0.5751; neighbours 2 Sn at 2.89 Å, 6 Ho at 3.10–3.70 Å
Sn ×1 at 0.0000 0.5000 0.2359; neighbours 2 Ni at 2.52 Å, 4 Sn at 3.06 Å, 4 Ho at 3.17–3.40 Å
Sn ×1 at 0.0000 0.0000 0.7510; neighbours 4 Sn at 3.06 Å, 4 Ho at 3.24–3.26 Å
Sn ×1 at 0.5000 0.0000 0.2355; neighbours 2 Ni at 2.51 Å, 4 Sn at 3.06 Å, 4 Ho at 3.16–3.41 Å
Sn ×1 at 0.5000 0.5000 0.7547; neighbours 4 Sn at 3.06 Å, 4 Ho at 3.23–3.27 Å
Volume 310.7 Å³ per formula unit, formation energy -858 kJ/mol